Relaxed crystal structures (computed, machine-learned potential, ±0.05 eV/atom)

### CaGaGeH
Space group P3m1 (No. 156), 4 atoms in the conventional cell
Cell: a = 4.108 Å, c = 4.753 Å
Ca ×1 at 0.0000 0.0000 0.0020; neighbours 3 H at 2.40 Å, 6 Ge at 3.11–3.62 Å
Ga ×1 at 0.6667 0.3333 0.5636; neighbours 1 H at 1.73 Å, 3 Ge at 2.46 Å
Ge ×1 at 0.3333 0.6667 0.4266; neighbours 3 Ga at 2.46 Å, 6 Ca at 3.11–3.62 Å
H ×1 at 0.6667 0.3333 0.9266; neighbours 1 Ga at 1.73 Å, 3 Ca at 2.40 Å
Volume 69.5 Å³ per formula unit, formation energy -0.470 eV/atom
Same arrangement of atoms: BaGaGeH, SrAlSiH

---

### Ca6Ga6H2Si3O24
Space group P1 (No. 1), 82 atoms in the conventional cell
Cell: a = 7.685 Å, b = 7.838 Å, c = 19.194 Å, α = 96.42 °, β = 98.91 °, γ = 109.49 °
Ca: neighbours 6 to 7 O at 2.19–3.10 Å
Ga: neighbours 4 O at 1.79–1.89 Å
Si: neighbours 4 O at 1.60–1.67 Å
H: neighbours 1 O at 0.95 Å
O: neighbours 0 to 1 O at 1.55 Å, 1 to 3 Ca at 2.19–3.10 Å, 0 to 2 Ga at 1.79–1.89 Å, 0 to 2 Si at 1.60–1.67 Å, 0 to 1 H at 0.95 Å
Volume 530.0 Å³ per formula unit, formation energy -2.609 eV/atom

---

### CaGaSiH
Space group P3m1 (No. 156), 4 atoms in the conventional cell
Cell: a = 4.063 Å, c = 4.737 Å
Ca ×1 at 0.6667 0.3333 0.0007; neighbours 3 H at 2.37 Å, 6 Si at 3.11–3.57 Å
Ga ×1 at 0.3333 0.6667 0.5573; neighbours 1 H at 1.74 Å, 3 Si at 2.42 Å
Si ×1 at 0.0000 0.0000 0.4332; neighbours 3 Ga at 2.42 Å, 6 Ca at 3.11–3.57 Å
H ×1 at 0.3333 0.6667 0.9243; neighbours 1 Ga at 1.74 Å, 3 Ca at 2.37 Å
Volume 67.7 Å³ per formula unit, formation energy -0.401 eV/atom
Same arrangement of atoms: SrAlGeH, SrGaSiH

---

CaGa2S4 polymorphs (±5 kJ/mol)

A) Fddd, 151.0 Å³ per formula unit, energy above the lowest 0.0 kJ/mol
   Ca: 8 S at 2.96–3.04 Å
   Ga: 4 S at 2.24–2.30 Å
   S: 2 Ga at 2.24–2.30 Å, 2 Ca at 2.96–3.04 Å

B) Cccm, 151.2 Å³ per formula unit, energy above the lowest 12.4 kJ/mol
   Ca: 8 S at 2.97–3.03 Å
   Ga: 4 S at 2.25–2.33 Å
   S: 2 Ga at 2.25–2.33 Å, 2 Ca at 2.97–3.03 Å

C) P2_1/c, 156.0 Å³ per formula unit, energy above the lowest 8.0 kJ/mol
   Ca: 7 S at 2.81–3.07 Å
   Ga: 4 S at 2.22–2.32 Å
   S: 2 Ga at 2.22–2.32 Å, 1 to 2 Ca at 2.81–3.07 Å

---

Ca2MnGaO5 polymorphs (±6 kJ/mol)

1) Pnma, 109.2 Å³ per formula unit, relative energy 0.0 kJ/mol; a = 5.262 Å, b = 15.165 Å, c = 5.471 Å
   Ca (0.018, 0.389, 0.023): 8 O at 2.30–2.96 Å
   Mn (0.000, 0.500, 0.500): 6 O at 1.91–2.23 Å
   Ga (0.547, 0.250, 0.936): 4 O at 1.81–1.89 Å
   O (0.467, 0.144, 0.071): 1 Ga at 1.81 Å, 1 Mn at 2.23 Å, 3 Ca at 2.30–2.96 Å
   O (0.402, 0.250, 0.621): 2 Ga at 1.88 Å, 2 Ca at 2.34 Å
   O (0.268, 0.486, 0.731): 2 Mn at 1.91–1.92 Å, 4 Ca at 2.41–2.77 Å
2) Ima2, 109.1 Å³ per formula unit, relative energy 0.6 kJ/mol; a = 15.116 Å, b = 5.488 Å, c = 5.259 Å
   Ca (0.890, 0.475, 0.504): 8 O at 2.30–2.93 Å
   Mn (0.500, 0.000, 0.514): 6 O at 1.90–2.22 Å
   Ga (0.750, 0.566, 0.971): 4 O at 1.81–1.89 Å
   O (0.750, 0.620, 0.615): 2 Ga at 1.88 Å, 2 Ca at 2.34 Å
   O (0.644, 0.431, 0.050): 1 Ga at 1.81 Å, 1 Mn at 2.22 Å, 3 Ca at 2.30–2.93 Å
   O (0.987, 0.747, 0.763): 2 Mn at 1.90–1.92 Å, 4 Ca at 2.47–2.60 Å

---

Relaxed crystal structures (±0.03 eV per atom)

NaCaGaS3O12
Space group P1 (No. 1), 108 atoms in the conventional cell
Cell: a = 8.223 Å, b = 8.273 Å, c = 22.489 Å, α = 87.06 °, β = 89.63 °, γ = 61.31 °
Na: neighbours 6 to 8 O at 2.21–3.04 Å
Ca: neighbours 6 to 7 O at 2.20–2.66 Å
Ga: neighbours 6 O at 1.88–2.12 Å
S: neighbours 4 O at 1.42–1.52 Å
O: neighbours 1 S at 1.42–1.52 Å, 0 to 1 Ca at 2.20–2.66 Å, 0 to 2 Na at 2.21–3.04 Å, 0 to 1 Ga at 1.88–2.12 Å
Volume 223.4 Å³ per formula unit, formation energy -36.90 eV per formula unit

Na3Ca3GaS6O24
Space group P1 (No. 1), 111 atoms in the conventional cell
Cell: a = 8.578 Å, b = 8.635 Å, c = 22.471 Å, α = 88.44 °, β = 87.72 °, γ = 61.88 °
Na: neighbours 5 to 8 O at 2.26–2.84 Å
Ca: neighbours 6 to 8 O at 2.23–3.04 Å
Ga: neighbours 6 O at 1.90–2.11 Å
S: neighbours 4 O at 1.44–1.52 Å
O: neighbours 1 S at 1.44–1.52 Å, 0 to 2 Ca at 2.23–3.04 Å, 0 to 2 Na at 2.26–2.84 Å, 0 to 1 Ga at 1.90–2.11 Å
Volume 488.9 Å³ per formula unit, formation energy -80.82 eV per formula unit

---

Relaxed crystal structure

### NaCaGa3S6O24
Space group P3 (No. 143), 105 atoms in the conventional cell
Cell: a = 8.204 Å, c = 22.279 Å
Na ×1; neighbours 9 O at 2.37–3.01 Å
Na ×1; neighbours 6 O at 2.39–2.64 Å
Na ×1; neighbours 9 O at 2.46–3.01 Å
Ca ×1; neighbours 6 O at 2.26–2.29 Å
Ca ×1; neighbours 6 O at 2.24–2.33 Å
Ca ×1; neighbours 6 O at 2.28–2.33 Å
Ga ×1; neighbours 6 O at 1.95 Å
Ga ×1; neighbours 6 O at 1.92–1.96 Å
Ga ×1; neighbours 6 O at 1.94 Å
Ga ×1; neighbours 6 O at 1.93–1.98 Å
Ga ×1; neighbours 6 O at 1.96 Å
Ga ×1; neighbours 6 O at 1.96 Å
Ga ×1; neighbours 6 O at 1.92–1.96 Å
Ga ×1; neighbours 6 O at 1.95 Å
Ga ×1; neighbours 6 O at 1.94–1.96 Å
S ×3; neighbours 4 O at 1.45–1.48 Å
S ×3; neighbours 4 O at 1.44–1.48 Å
S ×3; neighbours 4 O at 1.46–1.48 Å
S ×3; neighbours 4 O at 1.45–1.48 Å
S ×3; neighbours 4 O at 1.46–1.48 Å
S ×3; neighbours 4 O at 1.44–1.48 Å
O ×3; neighbours 1 S at 1.45 Å, 1 Ca at 2.29 Å, 1 Na at 3.01 Å
O ×3; neighbours 1 S at 1.44 Å, 1 Ca at 2.24 Å
O ×3; neighbours 1 S at 1.48 Å, 1 Ga at 1.95 Å
O ×3; neighbours 1 S at 1.46 Å, 1 Ga at 1.92 Å
O ×3; neighbours 1 S at 1.48 Å, 1 Ga at 1.94 Å
O ×3; neighbours 1 S at 1.47 Å, 1 Ga at 1.93 Å
O ×3; neighbours 1 S at 1.45 Å, 1 Ca at 2.28 Å, 1 Na at 3.01 Å
O ×3; neighbours 1 S at 1.47 Å, 1 Ga at 1.96 Å
O ×3; neighbours 1 S at 1.48 Å, 1 Ga at 1.97 Å
O ×3; neighbours 1 S at 1.46 Å, 1 Ga at 1.92 Å
O ×3; neighbours 1 S at 1.48 Å, 1 Ga at 1.96 Å
O ×3; neighbours 1 S at 1.47 Å, 1 Ga at 1.94 Å
O ×3; neighbours 1 S at 1.44 Å, 1 Ca at 2.26 Å
O ×3; neighbours 1 S at 1.46 Å, 1 Ca at 2.33 Å, 1 Na at 2.37 Å
O ×3; neighbours 1 S at 1.46 Å, 1 Ga at 1.96 Å
O ×3; neighbours 1 S at 1.48 Å, 1 Ga at 1.96 Å, 1 Na at 2.47 Å
O ×3; neighbours 1 S at 1.48 Å, 1 Ga at 1.94 Å, 1 Na at 2.64 Å
O ×3; neighbours 1 S at 1.48 Å, 1 Ga at 1.98 Å, 1 Na at 2.50 Å
O ×3; neighbours 1 S at 1.46 Å, 1 Ca at 2.33 Å, 1 Na at 2.39 Å
O ×3; neighbours 1 S at 1.48 Å, 1 Ga at 1.97 Å, 1 Na at 2.46 Å
O ×3; neighbours 1 S at 1.46 Å, 1 Ga at 1.96 Å
O ×3; neighbours 1 S at 1.47 Å, 1 Ga at 1.96 Å
O ×3; neighbours 1 S at 1.47 Å, 1 Ga at 1.95 Å
O ×3; neighbours 1 S at 1.47 Å, 1 Ga at 1.96 Å
Volume 432.8 Å³ per formula unit, formation energy -66.40 eV per formula unit

---

CaGa2 polymorphs (±7 meV/atom)

a) P6_3/mmc, 62.8 Å³ per formula unit, relative energy 0 meV/atom; a = 4.445 Å, c = 7.336 Å
   Ca (0.000, 0.000, 0.250): 12 Ga at 2.98–3.35 Å, 2 Ca at 3.67 Å
   Ga (0.333, 0.667, 0.043): 4 Ga at 2.64–3.04 Å, 6 Ca at 2.98–3.35 Å

b) P6/mmm, 67.9 Å³ per formula unit, relative energy 35 meV/atom; a = 4.281 Å, c = 4.277 Å
   Ca (0.000, 0.000, 0.000): 12 Ga at 3.27 Å, 8 Ca at 4.28 Å
   Ga (0.333, 0.667, 0.500): 3 Ga at 2.47 Å, 6 Ca at 3.27 Å